# MgGa4TiO8 polymorphs (calculated, ±7 meV/atom)

1) P-1, 145.4 Å³ per formula unit, relative energy 0 meV/atom; a = 2.923 Å, b = 6.412 Å, c = 8.163 Å, α = 97.6 °, β = 98.8 °, γ = 102.5 °
   Mg: 6 O at 2.04–2.19 Å
   Ti: 6 O at 1.93–2.00 Å
   Ga: 4 to 6 O at 1.93–2.18 Å
   O: 1 to 3 Ga at 1.93–2.18 Å, 0 to 2 Mg at 2.04–2.19 Å, 0 to 2 Ti at 1.93–2.00 Å
2) Cm, 148.7 Å³ per formula unit, relative energy 35 meV/atom; a = 12.871 Å, b = 2.944 Å, c = 9.318 Å, β = 122.6 °
   Mg: 6 O at 1.99–2.24 Å
   Ti: 6 O at 1.95–2.06 Å
   Ga: 3 to 6 O at 1.82–2.11 Å
   O: 1 to 4 Ga at 1.82–2.11 Å, 0 to 2 Ti at 1.95–2.06 Å, 0 to 2 Mg at 1.99–2.24 Å
3) Cm, 150.6 Å³ per formula unit, relative energy 88 meV/atom; a = 12.174 Å, b = 3.053 Å, c = 9.568 Å, β = 122.1 °
   Mg: 5 O at 1.99–2.56 Å
   Ti: 6 O at 2.01–2.34 Å
   Ga: 4 to 6 O at 1.83–2.15 Å
   O: 1 to 4 Ga at 1.83–2.15 Å, 0 to 2 Mg at 1.99–2.56 Å, 0 to 2 Ti at 2.01–2.34 Å